# Relaxed crystal structure (computed, ±0.9 kcal/mol per atom)

### Pa2BiTe
Space group Fm-3m (No. 225), 16 atoms in the conventional cell
Cell: a = 7.486 Å
Pa ×8; neighbours 4 Te at 3.24 Å, 4 Bi at 3.24 Å, 6 Pa at 3.74 Å
Bi ×4; neighbours 8 Pa at 3.24 Å
Te ×4; neighbours 8 Pa at 3.24 Å
Volume 104.9 Å³ per formula unit, formation energy −63 kcal/mol